Relaxed crystal structures (computed, ±0.03 eV per atom)

### La20S29O
Space group I-4c2 (No. 120), 200 atoms in the conventional cell
Cell: a = 15.432 Å, c = 20.387 Å
La ×16 at 0.3695 0.7794 0.0791; neighbours 8 S at 2.86–3.44 Å
La ×16 at 0.7209 0.6223 0.3289; neighbours 8 S at 2.84–3.61 Å
La ×8 at 0.8640 0.6360 0.5000; neighbours 8 S at 2.89–3.07 Å
La ×8 at 0.8610 0.1390 0.7500; neighbours 8 S at 2.94–3.11 Å
La ×16 at 0.6482 0.5115 0.5725; neighbours 8 S at 2.73–3.80 Å
La ×16 at 0.4920 0.8694 0.3164; neighbours 1 O at 2.43 Å, 7 S at 2.83–3.45 Å
S ×16 at 0.4632 0.8265 0.9537; neighbours 5 La at 2.89–3.03 Å
S ×16 at 0.1803 0.0370 0.7045; neighbours 5 La at 2.84–3.05 Å
S ×16 at 0.9770 0.6328 0.6222; neighbours 5 La at 2.83–3.45 Å
S ×16 at 0.3626 0.5323 0.3696; neighbours 5 La at 2.84–3.80 Å
S ×16 at 0.1601 0.8240 0.0328; neighbours 6 La at 2.96–3.44 Å
S ×16 at 0.6744 0.8426 0.2805; neighbours 6 La at 2.94–3.61 Å
S ×16 at 0.1507 0.7450 0.8744; neighbours 6 La at 2.89–3.11 Å
S ×4 at 0.5000 0.5000 0.5000; neighbours 4 La at 2.73 Å
O ×4 at 0.5000 0.0000 0.2500; neighbours 4 La at 2.43 Å
Volume 1213.8 Å³ per formula unit, formation energy -127.05 eV per formula unit

### La2S2O
Space group P2_1/c (No. 14), 20 atoms in the conventional cell
Cell: a = 8.645 Å, b = 7.294 Å, c = 7.152 Å, β = 98.19 °
La ×4 at 0.6385 0.5566 0.7519; neighbours 1 O at 2.37 Å, 6 S at 2.90–2.99 Å
La ×4 at 0.9164 0.1303 0.6908; neighbours 3 O at 2.39–2.43 Å, 4 S at 2.93–3.16 Å
S ×4 at 0.5791 0.2266 0.5264; neighbours 5 La at 2.90–3.07 Å
S ×4 at 0.8278 0.8483 0.9466; neighbours 5 La at 2.91–3.16 Å
O ×4 at 0.8827 0.4120 0.8504; neighbours 4 La at 2.37–2.43 Å
Volume 111.6 Å³ per formula unit, formation energy -14.91 eV per formula unit

### La2S3O21
Space group P1 (No. 1), 52 atoms in the conventional cell
Cell: a = 8.200 Å, b = 9.755 Å, c = 9.839 Å, α = 66.22 °, β = 81.32 °, γ = 74.54 °
La ×1 at 0.5018 0.0116 0.9966; neighbours 11 O at 2.52–2.86 Å
La ×1 at 0.9992 0.0154 0.0097; neighbours 11 O at 2.55–2.97 Å
La ×1 at 0.1193 0.7118 0.7027; neighbours 10 O at 2.35–3.33 Å
La ×1 at 0.6262 0.4235 0.3354; neighbours 11 O at 2.34–3.31 Å
S ×1 at 0.7344 0.2007 0.7332; neighbours 4 O at 1.46–1.49 Å
S ×1 at 0.6854 0.0856 0.2200; neighbours 4 O at 1.45–1.50 Å
S ×1 at 0.8071 0.7098 0.0350; neighbours 4 O at 1.46–1.48 Å
S ×1 at 0.2560 0.7806 0.2941; neighbours 4 O at 1.45–1.49 Å
S ×1 at 0.3124 0.8878 0.7988; neighbours 4 O at 1.44–1.49 Å
S ×1 at 0.1742 0.2889 0.9559; neighbours 4 O at 1.46–1.51 Å
O ×1 at 0.7774 0.0301 0.8069; neighbours 1 S at 1.49 Å, 2 La at 2.70–2.83 Å
O ×1 at 0.6947 0.1491 0.0534; neighbours 1 S at 1.50 Å, 2 La at 2.55–2.57 Å
O ×1 at 0.8094 0.8241 0.0981; neighbours 1 S at 1.48 Å, 2 La at 2.55–2.74 Å
O ×1 at 0.2606 0.9401 0.1906; neighbours 1 S at 1.48 Å, 2 La at 2.56–2.75 Å
O ×1 at 0.2881 0.8585 0.9603; neighbours 1 S at 1.49 Å, 2 La at 2.55–2.73 Å
O ×1 at 0.2222 0.1744 0.8816; neighbours 1 S at 1.51 Å, 2 La at 2.54–2.56 Å
O ×1 at 0.7364 0.2541 0.5687; neighbours 1 S at 1.49 Å, 1 La at 2.36 Å
O ×1 at 0.6333 0.2142 0.2731; neighbours 1 S at 1.49 Å, 1 La at 2.34 Å
O ×1 at 0.8149 0.5578 0.1559; neighbours 1 S at 1.47 Å, 1 La at 2.37 Å
O ×1 at 0.2199 0.7759 0.4480; neighbours 1 S at 1.48 Å, 1 La at 2.40 Å
O ×1 at 0.3656 0.7388 0.7785; neighbours 1 S at 1.49 Å, 1 La at 2.37 Å
O ×1 at 0.1501 0.4459 0.8401; neighbours 1 S at 1.48 Å, 1 La at 2.35 Å
O ×1 at 0.5597 0.2504 0.7857; neighbours 1 S at 1.47 Å, 1 La at 2.52 Å
O ×1 at 0.5616 0.9911 0.2683; neighbours 1 S at 1.45 Å, 1 La at 2.71 Å
O ×1 at 0.6474 0.7607 0.9619; neighbours 1 S at 1.46 Å, 1 La at 2.55 Å
O ×1 at 0.1244 0.7356 0.2488; neighbours 1 S at 1.45 Å, 1 La at 2.85 Å
O ×1 at 0.1402 0.9560 0.7376; neighbours 1 S at 1.49 Å, 2 La at 2.59–2.97 Å
O ×1 at 0.0167 0.2611 0.0422; neighbours 1 S at 1.46 Å, 1 La at 2.58 Å
O ×1 at 0.4258 0.6782 0.2870; neighbours 1 S at 1.49 Å, 1 La at 2.49 Å
O ×1 at 0.4327 0.9836 0.7340; neighbours 1 S at 1.44 Å, 1 La at 2.86 Å
O ×1 at 0.3150 0.2577 0.0463; neighbours 1 S at 1.46 Å, 1 La at 2.67 Å
O ×1 at 0.8612 0.2561 0.7738; neighbours 1 S at 1.46 Å, 1 La at 2.68 Å
O ×1 at 0.8582 0.0003 0.2636; neighbours 1 S at 1.47 Å, 1 La at 2.55 Å
O ×1 at 0.9555 0.7009 0.9316; neighbours 1 S at 1.47 Å, 1 La at 2.42 Å
O ×1 at 0.7424 0.9250 0.5779; neighbours 2 O at 1.26 Å, 1 La at 3.32 Å
O ×1 at 0.6246 0.5022 0.8189; neighbours 2 O at 1.26 Å
O ×1 at 0.9121 0.5299 0.4769; neighbours 2 O at 1.25–1.27 Å
O ×1 at 0.0640 0.1603 0.3593; neighbours 2 O at 1.25–1.28 Å
O ×1 at 0.3207 0.5056 0.1110; neighbours 2 O at 1.26 Å, 1 La at 3.31 Å
O ×1 at 0.2926 0.3525 0.5861; neighbours 2 O at 1.26–1.28 Å
O ×1 at 0.7700 0.6076 0.4222; neighbours 1 O at 1.27 Å, 1 La at 2.83 Å
O ×1 at 0.7480 0.7875 0.6650; neighbours 1 O at 1.26 Å, 1 La at 2.98 Å
O ×1 at 0.6245 0.5487 0.6785; neighbours 1 O at 1.27 Å
O ×1 at 0.3658 0.2629 0.5212; neighbours 1 O at 1.26 Å, 1 La at 2.94 Å
O ×1 at 0.9856 0.2989 0.3387; neighbours 1 O at 1.28 Å, 1 La at 2.87 Å
O ×1 at 0.2891 0.4449 0.2493; neighbours 1 O at 1.26 Å, 1 La at 2.94 Å
O ×1 at 0.3645 0.4605 0.5664; neighbours 1 O at 1.28 Å, 2 La at 2.95–3.33 Å
O ×1 at 0.2194 0.1270 0.3781; neighbours 1 O at 1.25 Å
O ×1 at 0.4701 0.5247 0.0725; neighbours 1 O at 1.27 Å, 1 La at 2.75 Å
O ×1 at 0.9801 0.5890 0.5386; neighbours 1 O at 1.25 Å, 1 La at 2.86 Å
O ×1 at 0.8830 0.9648 0.5498; neighbours 1 O at 1.27 Å, 1 La at 2.73 Å
O ×1 at 0.7569 0.4977 0.8722; neighbours 1 O at 1.26 Å
Volume 346.7 Å³ per formula unit, formation energy -35.83 eV per formula unit

### La2S2O
Space group Pnma (No. 62), 20 atoms in the conventional cell
Cell: a = 15.881 Å, b = 4.052 Å, c = 7.089 Å
La ×4 at 0.5396 0.2500 0.2095; neighbours 3 O at 2.39–2.44 Å, 6 S at 3.05–3.83 Å
La ×4 at 0.6731 0.2500 0.7588; neighbours 1 O at 2.35 Å, 5 S at 2.86–2.88 Å
S ×4 at 0.6071 0.7500 0.5118; neighbours 5 La at 2.88–3.14 Å
S ×4 at 0.6736 0.7500 0.0433; neighbours 6 La at 2.86–3.83 Å
O ×4 at 0.5329 0.2500 0.8658; neighbours 4 La at 2.35–2.44 Å
Volume 114.0 Å³ per formula unit, formation energy -14.84 eV per formula unit

### La20S29O
Space group I-42d (No. 122), 200 atoms in the conventional cell
Cell: a = 15.416 Å, c = 20.426 Å
La ×16 at 0.6343 0.6396 0.2474; neighbours 8 S at 2.90–3.17 Å
La ×16 at 0.7784 0.8720 0.1721; neighbours 8 S at 2.86–3.44 Å
La ×16 at 0.8548 0.5119 0.3234; neighbours 8 S at 2.70–3.71 Å
La ×16 at 0.8753 0.7792 0.3296; neighbours 8 S at 2.84–3.62 Å
La ×16 at 0.5066 0.8676 0.1837; neighbours 1 O at 2.45 Å, 7 S at 2.83–3.49 Å
S ×16 at 0.6543 0.8244 0.2802; neighbours 6 La at 2.92–3.62 Å
S ×8 at 0.7500 0.6538 0.3750; neighbours 6 La at 2.89–3.17 Å
S ×16 at 0.8247 0.4648 0.4562; neighbours 5 La at 2.85–3.05 Å
S ×16 at 0.8245 0.6617 0.2170; neighbours 6 La at 2.97–3.44 Å
S ×16 at 0.8638 0.4721 0.1180; neighbours 5 La at 2.86–3.71 Å
S ×16 at 0.4604 0.8205 0.0479; neighbours 5 La at 2.90–3.01 Å
S ×4 at 0.0000 0.5000 0.2500; neighbours 4 La at 2.70 Å
S ×16 at 0.5267 0.1330 0.3772; neighbours 5 La at 2.83–3.49 Å
S ×8 at 0.6475 0.7500 0.1250; neighbours 6 La at 2.92–3.07 Å
O ×4 at 0.5000 0.0000 0.2500; neighbours 4 La at 2.45 Å
Volume 1213.6 Å³ per formula unit, formation energy -126.89 eV per formula unit

### La6Sb4S3O12
Space group Fd-3m (No. 227), 200 atoms in the conventional cell, origin choice 2
Cell: a = 15.272 Å
La ×48 at 0.6250 0.4275 0.6250; neighbours 6 O at 2.38–2.52 Å, 3 S at 3.02–3.83 Å
Sb ×32 at 0.5371 0.2129 0.5371; neighbours 3 O at 2.00 Å
S ×8 at 0.3750 0.8750 0.8750; neighbours 6 La at 3.02 Å
S ×16 at 0.2500 0.2500 0.0000; neighbours 6 La at 3.83 Å
O ×96 at 0.4678 0.4678 0.6562; neighbours 1 Sb at 2.00 Å, 3 La at 2.38–2.52 Å
Volume 445.2 Å³ per formula unit, formation energy -68.59 eV per formula unit